# Relaxed crystal structures (calculated, ±0.05 eV/atom)

### Rb2MgFe2S4
Space group P1 (No. 1), 9 atoms in the conventional cell
Cell: a = 6.175 Å, b = 6.714 Å, c = 6.790 Å, α = 111.38 °, β = 108.86 °, γ = 105.57 °
Rb ×1 at 0.2574 0.5827 0.3768; neighbours 7 S at 3.23–3.76 Å
Rb ×1 at 0.7447 0.3797 0.6749; neighbours 8 S at 3.33–4.07 Å
Mg ×1 at 0.7579 0.7520 0.2693; neighbours 4 S at 2.42–2.47 Å
Fe ×1 at 0.7437 0.0079 0.9996; neighbours 4 S at 2.33–2.43 Å
Fe ×1 at 0.2485 0.0004 0.9924; neighbours 4 S at 2.34–2.40 Å
S ×1 at 0.6425 0.3255 0.1279; neighbours 2 Fe at 2.33–2.40 Å, 1 Mg at 2.47 Å, 4 Rb at 3.23–3.76 Å
S ×1 at 0.3946 0.6995 0.9342; neighbours 2 Fe at 2.33–2.38 Å, 1 Mg at 2.45 Å, 4 Rb at 3.33–3.82 Å
S ×1 at 0.8680 0.9309 0.6929; neighbours 2 Fe at 2.35–2.38 Å, 1 Mg at 2.44 Å, 3 Rb at 3.27–3.52 Å
S ×1 at 0.1177 0.0251 0.2838; neighbours 2 Fe at 2.34–2.43 Å, 1 Mg at 2.42 Å, 4 Rb at 3.37–4.07 Å
Volume 223.0 Å³ per formula unit, formation energy −1.045 eV/atom

---

### Rb2MgFe2S4
Space group Cm (No. 8), 18 atoms in the conventional cell
Cell: a = 13.581 Å, b = 5.070 Å, c = 7.349 Å, β = 117.17 °
Rb ×2 at 0.1896 0.5000 0.5717; neighbours 7 S at 3.23–3.94 Å
Rb ×2 at 0.3852 0.0000 0.4161; neighbours 8 S at 3.25–4.11 Å
Mg ×2 at 0.1489 0.0000 0.9416; neighbours 4 S at 2.39–2.70 Å
Fe ×4 at 0.4768 0.7525 0.0134; neighbours 4 S at 2.28–2.44 Å, 2 Fe at 2.51–2.56 Å
S ×2 at 0.3141 0.0000 0.9028; neighbours 2 Fe at 2.34 Å, 1 Mg at 2.39 Å, 4 Rb at 3.38–4.11 Å
S ×2 at 0.0255 0.0000 0.2986; neighbours 2 Fe at 2.28 Å, 4 Rb at 3.37–3.51 Å
S ×2 at 0.4534 0.5000 0.7264; neighbours 2 Fe at 2.36 Å, 1 Mg at 2.39 Å, 3 Rb at 3.23–3.25 Å
S ×2 at 0.1409 0.5000 0.0608; neighbours 2 Fe at 2.44 Å, 2 Mg at 2.70 Å, 4 Rb at 3.50–4.04 Å
Volume 225.1 Å³ per formula unit, formation energy −0.971 eV/atom

---

### MgFeRh2
Space group Fm-3m (No. 225), 16 atoms in the conventional cell
Cell: a = 6.034 Å
Mg ×4 at 0.5000 0.5000 0.0000; neighbours 8 Rh at 2.61 Å, 6 Fe at 3.02 Å
Fe ×4 at 0.5000 0.5000 0.5000; neighbours 8 Rh at 2.61 Å, 6 Mg at 3.02 Å
Rh ×8 at 0.7500 0.7500 0.2500; neighbours 4 Fe at 2.61 Å, 4 Mg at 2.61 Å, 6 Rh at 3.02 Å
Volume 54.9 Å³ per formula unit, formation energy −0.306 eV/atom
Same arrangement of atoms: HfAu2Zn, LiAgIn2, MnCu2In, Lu2TcAg

---

### MgFe4S6
Space group R-3 (No. 148), 33 atoms in the conventional cell
Cell: a = 6.068 Å, c = 17.185 Å
Mg ×3 at 0.6667 0.3333 0.3333; neighbours 6 S at 2.51 Å
Fe ×6 at 0.6667 0.3333 0.1653; neighbours 6 S at 2.42–2.52 Å
Fe ×6 at 0.3333 0.6667 0.3227; neighbours 6 S at 2.40–2.55 Å
S ×18 at 0.9912 0.6567 0.0836; neighbours 4 Fe at 2.40–2.55 Å, 1 Mg at 2.51 Å
Volume 182.7 Å³ per formula unit, formation energy −0.635 eV/atom
Same arrangement of atoms: MgFe4O6

---

### MgFe4S8
Space group R-3m (No. 166), 39 atoms in the conventional cell
Cell: a = 6.709 Å, c = 16.749 Å
Mg ×3 at 0.3333 0.6667 0.6667; neighbours 6 S at 2.49 Å
Fe ×3 at 0.0000 0.0000 0.5000; neighbours 6 S at 2.29 Å
Fe ×9 at 0.1667 0.3333 0.3333; neighbours 6 S at 2.31 Å
S ×18 at 0.1544 0.8456 0.5853; neighbours 3 Fe at 2.29–2.31 Å, 1 Mg at 2.49 Å
S ×6 at 0.3333 0.6667 0.4094; neighbours 3 Fe at 2.32 Å
Volume 217.6 Å³ per formula unit, formation energy −0.480 eV/atom
Same arrangement of atoms: CaFe4S8, CaMn4S8, CaNi4S8, CaTi4S8

---

### MgFe4Sb4S4
Space group P-1 (No. 2), 13 atoms in the conventional cell
Cell: a = 5.976 Å, b = 6.220 Å, c = 6.350 Å, α = 70.33 °, β = 88.52 °, γ = 89.06 °
Mg ×1 at 0.5000 0.5000 0.0000; neighbours 4 S at 2.33–2.63 Å, 2 Sb at 2.64 Å
Fe ×2 at 0.9848 0.7216 0.7773; neighbours 3 S at 2.25–2.37 Å, 3 Sb at 2.49–2.66 Å
Fe ×2 at 0.5110 0.2111 0.7949; neighbours 3 S at 2.23–2.42 Å, 3 Sb at 2.49–2.74 Å
Sb ×2 at 0.3337 0.6381 0.5937; neighbours 3 Fe at 2.49–2.74 Å, 1 Mg at 2.64 Å, 3 Sb at 3.08–3.32 Å
Sb ×2 at 0.1387 0.1312 0.6483; neighbours 3 Fe at 2.55–2.66 Å, 1 S at 2.71 Å, 2 Sb at 3.28–3.32 Å
S ×2 at 0.3475 0.1361 0.1551; neighbours 3 Fe at 2.23–2.36 Å, 1 Mg at 2.33 Å
S ×2 at 0.8701 0.3372 0.8740; neighbours 3 Fe at 2.31–2.42 Å, 1 Mg at 2.63 Å, 1 Sb at 2.71 Å
Volume 222.2 Å³ per formula unit, formation energy −0.263 eV/atom


# EMg14Fe in P-6m2 (No. 187): E = Li, Na and K (±5 kJ/mol per atom)

{"compound": "LiMg14Fe", "a (Å)": "6.282", "c (Å)": "10.043", "volume per formula unit (Å³)": "343.3", "E–Mg distance (Å)": "3.13", "formation energy (kJ/mol)": "99"}
{"compound": "NaMg14Fe", "a (Å)": "6.341", "c (Å)": "10.172", "volume per formula unit (Å³)": "354.2", "E–Mg distance (Å)": "3.17", "formation energy (kJ/mol)": "155"}
{"compound": "KMg14Fe", "a (Å)": "6.452", "c (Å)": "10.371", "volume per formula unit (Å³)": "373.9", "E–Mg distance (Å)": "3.23", "formation energy (kJ/mol)": "277"}


# Crystal structures of LiMg6Fe (±7 meV/atom)

A) P4/mmm, 160.1 Å³ per formula unit, relative energy 0 meV/atom; a = 6.110 Å, c = 4.288 Å
   Li (0.000, 0.000, 0.500): 12 Mg at 3.06–3.11 Å
   Mg (0.500, 0.000, 0.500): 8 Mg at 3.04 Å, 2 Fe at 3.06 Å, 2 Li at 3.06 Å
   Mg (0.261, 0.261, 0.000): 8 Mg at 2.92–3.19 Å, 2 Fe at 2.98 Å, 2 Li at 3.11 Å
   Fe (0.500, 0.500, 0.500): 12 Mg at 2.98–3.06 Å

B) Amm2, 158.9 Å³ per formula unit, relative energy 4 meV/atom; a = 4.769 Å, b = 6.883 Å, c = 9.681 Å
   Li (0.000, 0.500, 0.108): 10 Mg at 2.88–3.28 Å
   Mg (0.500, 0.267, 0.134): 2 Li at 2.88 Å, 2 Fe at 2.96–2.99 Å, 7 Mg at 2.97–3.27 Å
   Mg (0.500, 0.500, 0.875): 10 Mg at 2.97–3.43 Å, 2 Li at 3.28 Å, 2 Fe at 3.45 Å
   Mg (0.000, 0.223, 0.865): 2 Fe at 2.85 Å, 7 Mg at 2.91–3.27 Å, 2 Li at 2.93–3.03 Å
   Mg (0.000, 0.500, 0.620): 10 Mg at 2.91–3.43 Å, 2 Fe at 3.23 Å
   Fe (0.500, 0.500, 0.396): 12 Mg at 2.85–3.45 Å


# Relaxed crystal structure (±0.03 eV/atom)

MgFe2O4
Space group P4_122 (No. 91), 28 atoms in the conventional cell
Cell: a = 5.896 Å, c = 8.338 Å
Mg ×4 at 0.2528 0.5000 0.7500
Fe ×4 at 0.2556 0.0000 0.7500
Fe ×4 at 0.7506 0.2494 0.6250
O ×8 at 0.5131 0.2436 0.2477
O ×8 at 0.7561 0.0116 0.0089
Volume 72.5 Å³ per formula unit, formation energy -2.132 eV/atom